## Relaxed crystal structure (computed, ±0.7 kcal/mol per atom)

Mg2SiO4
Space group Cmc2_1 (No. 36), 28 atoms in the conventional cell
Cell: a = 2.751 Å, b = 9.335 Å, c = 9.319 Å
Mg ×4; neighbours 6 O at 1.99–2.08 Å
Mg ×4; neighbours 8 O at 2.00–2.55 Å
Si ×4; neighbours 6 O at 1.70–1.87 Å
O ×4; neighbours 2 Si at 1.87 Å, 4 Mg at 2.08–2.55 Å
O ×4; neighbours 2 Si at 1.83 Å, 3 Mg at 2.08–2.31 Å
O ×4; neighbours 1 Si at 1.77 Å, 4 Mg at 2.02–2.11 Å
O ×4; neighbours 1 Si at 1.70 Å, 3 Mg at 1.99–2.00 Å
Volume 59.8 Å³ per formula unit, formation energy -490 kcal/mol